Crystal structures (computed, ±0.05 eV/atom)

### CaSn2P2O10
Space group Fddd (No. 70), 120 atoms in the conventional cell, origin choice 2
Cell: a = 7.459 Å, b = 11.733 Å, c = 16.321 Å
Ca ×8 at 0.1250 0.1250 0.6250; neighbours 8 O at 2.42–2.71 Å
Sn ×16 at 0.2500 0.7500 0.5000; neighbours 6 O at 1.90–2.17 Å
P ×16 at 0.3750 0.8750 0.6697; neighbours 4 O at 1.53 Å
O ×32 at 0.0377 0.8654 0.5235; neighbours 1 P at 1.53 Å, 1 Sn at 2.12 Å, 1 Ca at 2.71 Å
O ×16 at 0.8750 0.8750 0.7968; neighbours 2 Sn at 1.90 Å
O ×32 at 0.6040 0.0199 0.8640; neighbours 1 P at 1.54 Å, 1 Sn at 2.17 Å, 1 Ca at 2.42 Å
Volume 178.5 Å³ per formula unit, formation energy -2.481 eV/atom

### KFe11O17
Space group P6_3/mmc (No. 194), 58 atoms in the conventional cell
Cell: a = 5.901 Å, c = 23.710 Å
K ×2 at 0.3333 0.6667 0.7500; neighbours 9 O at 2.95–3.41 Å
Fe ×12 at 0.1677 0.8323 0.6059; neighbours 6 O at 1.92–2.12 Å
Fe ×4 at 0.3333 0.6667 0.1747; neighbours 4 O at 1.79–1.88 Å
Fe ×4 at 0.3333 0.6667 0.0250; neighbours 4 O at 1.89 Å
Fe ×2 at 0.0000 0.0000 0.0000; neighbours 6 O at 2.01 Å
O ×12 at 0.1576 0.8424 0.0504; neighbours 4 Fe at 1.89–2.12 Å
O ×12 at 0.0101 0.5051 0.6467; neighbours 3 Fe at 1.88–1.93 Å, 1 K at 2.95 Å
O ×2 at 0.3333 0.6667 0.2500; neighbours 2 Fe at 1.79 Å, 3 K at 3.41 Å
O ×4 at 0.0000 0.0000 0.1423; neighbours 3 Fe at 1.92 Å
O ×4 at 0.3333 0.6667 0.5546; neighbours 4 Fe at 1.89–2.08 Å
Volume 357.5 Å³ per formula unit, formation energy -1.713 eV/atom

### PbV2H6P2O14
Space group Cc (No. 9), 100 atoms in the conventional cell
Cell: a = 8.804 Å, b = 8.776 Å, c = 13.812 Å, β = 93.77 °
V ×4 at 0.6315 0.3755 0.4661; neighbours 6 O at 1.62–1.97 Å
V ×4 at 0.1278 0.3775 0.5692; neighbours 6 O at 1.58–2.22 Å
P ×4 at 0.8808 0.1281 0.5199; neighbours 4 O at 1.52–1.54 Å
P ×4 at 0.8783 0.6322 0.5220; neighbours 4 O at 1.53–1.54 Å
H ×4 at 0.0020 0.8800 0.3032; neighbours 1 O at 0.99 Å
H ×4 at 0.1495 0.2892 0.7677; neighbours 1 O at 0.99 Å
H ×4 at 0.2021 0.4649 0.7619; neighbours 1 O at 0.98 Å
H ×4 at 0.3138 0.6248 0.7067; neighbours 1 O at 0.97 Å
H ×4 at 0.0681 0.7100 0.7920; neighbours 1 O at 0.97 Å
H ×4 at 0.9957 0.8551 0.8355; neighbours 1 O at 0.97 Å
Pb ×4 at 0.7909 0.4104 0.7615; neighbours 5 O at 2.26–2.67 Å
O ×4 at 0.6565 0.3817 0.5835; neighbours 1 V at 1.62 Å, 1 Pb at 2.67 Å
O ×4 at 0.2769 0.7219 0.4488; neighbours 1 P at 1.54 Å, 1 V at 1.88 Å
O ×4 at 0.9834 0.0410 0.4552; neighbours 1 P at 1.52 Å, 1 V at 1.95 Å
O ×4 at 0.7852 0.5339 0.4469; neighbours 1 P at 1.54 Å, 1 V at 1.97 Å, 1 Pb at 2.61 Å
O ×4 at 0.9690 0.7363 0.4586; neighbours 1 P at 1.53 Å, 1 V at 1.88 Å
O ×4 at 0.1091 0.3779 0.4547; neighbours 1 V at 1.58 Å
O ×4 at 0.2886 0.5246 0.5833; neighbours 1 P at 1.53 Å, 1 V at 1.92 Å
O ×4 at 0.7745 0.7199 0.5867; neighbours 1 P at 1.53 Å, 1 V at 1.90 Å
O ×4 at 0.9822 0.5349 0.5903; neighbours 1 P at 1.53 Å, 1 V at 1.92 Å
O ×4 at 0.9724 0.2326 0.5919; neighbours 1 P at 1.54 Å, 1 V at 1.91 Å
O ×4 at 0.1118 0.8786 0.3232; neighbours 1 H at 0.99 Å, 1 V at 1.97 Å, 1 Pb at 2.61 Å
O ×4 at 0.1385 0.3855 0.7300; neighbours 2 H at 0.98 Å, 1 V at 2.22 Å
O ×4 at 0.3020 0.6540 0.7734; neighbours 1 H at 0.97 Å, 1 Pb at 2.26 Å
O ×4 at 0.0349 0.8130 0.7770; neighbours 2 H at 0.97 Å, 1 Pb at 2.43 Å
Volume 266.2 Å³ per formula unit, formation energy -1.836 eV/atom

### CuAlO3
Space group P2_1/c (No. 14), 20 atoms in the conventional cell
Cell: a = 4.625 Å, b = 6.670 Å, c = 6.121 Å, β = 94.36 °
Al ×4 at 0.0199 0.1987 0.7532; neighbours 5 O at 1.82–1.90 Å
Cu ×2 at 0.5000 0.0000 0.0000; neighbours 4 O at 1.82–1.84 Å
Cu ×2 at 0.5000 0.5000 0.0000; neighbours 4 O at 1.81–1.87 Å
O ×4 at 0.3493 0.6028 0.7420; neighbours 2 Cu at 1.81 Å, 1 Al at 1.83 Å
O ×4 at 0.2014 0.1883 0.4982; neighbours 2 Al at 1.82 Å, 1 Cu at 1.87 Å
O ×4 at 0.1635 0.9440 0.8303; neighbours 1 Cu at 1.84 Å, 2 Al at 1.87–1.90 Å
Volume 47.1 Å³ per formula unit, formation energy -1.903 eV/atom

### Cu3As
Space group Fm-3m (No. 225), 16 atoms in the conventional cell
Cell: a = 5.932 Å
Cu ×4 at 0.5000 0.0000 0.5000; neighbours 8 Cu at 2.57 Å, 6 As at 2.97 Å
Cu ×8 at 0.2500 0.2500 0.7500; neighbours 10 Cu at 2.57–2.97 Å, 4 As at 2.57 Å
As ×4 at 0.0000 0.5000 0.0000; neighbours 14 Cu at 2.57–2.97 Å
Volume 52.2 Å³ per formula unit, formation energy 0.047 eV/atom

### Ni6S5
Space group Cmcm (No. 63), 44 atoms in the conventional cell
Cell: a = 3.208 Å, b = 11.469 Å, c = 16.628 Å
Ni ×8 at 0.0000 0.0412 0.6762; neighbours 5 S at 2.29–2.35 Å
Ni ×4 at 0.5000 0.3444 0.7500; neighbours 5 S at 2.28–2.31 Å
Ni ×8 at 0.0000 0.3040 0.5435; neighbours 4 S at 2.14–2.40 Å
Ni ×4 at 0.5000 0.0000 0.0000; neighbours 4 S at 2.25 Å
S ×8 at 0.5000 0.1056 0.3436; neighbours 5 Ni at 2.14–2.35 Å
S ×8 at 0.0000 0.1172 0.5491; neighbours 6 Ni at 2.14–2.40 Å
S ×4 at 0.5000 0.1453 0.7500; neighbours 5 Ni at 2.28–2.35 Å
Volume 152.9 Å³ per formula unit, formation energy -0.428 eV/atom

Crystal structures (±0.05 eV per atom)

FeSn2
Space group I4/mcm (No. 140), 12 atoms in the conventional cell
Cell: a = 6.503 Å, c = 5.281 Å
Fe ×4 at 0.0000 0.0000 0.7500
Sn ×8 at 0.1611 0.6611 0.0000
Volume 55.8 Å³ per formula unit, formation energy -0.04 eV per formula unit

LiH6BN
Space group P2_12_12_1 (No. 19), 72 atoms in the conventional cell
Cell: a = 6.708 Å, b = 7.434 Å, c = 11.649 Å
Li ×4 at 0.7497 0.5784 0.7321
Li ×4 at 0.2614 0.5687 0.7414
B ×4 at 0.9971 0.6687 0.2794
B ×4 at 0.0045 0.5469 0.8865
H ×4 at 0.8502 0.6798 0.2185
H ×4 at 0.1415 0.6738 0.2160
H ×4 at 0.0024 0.7926 0.3478
H ×4 at 0.9937 0.5280 0.3335
H ×4 at 0.8725 0.6586 0.8748
H ×4 at 0.1642 0.6254 0.8930
H ×4 at 0.9782 0.4646 0.9749
H ×4 at 0.0067 0.4426 0.8049
H ×4 at 0.9291 0.3860 0.5942
H ×4 at 0.8526 0.5412 0.5077
H ×4 at 0.0976 0.7296 0.5783
H ×4 at 0.1931 0.5489 0.5209
N ×4 at 0.9138 0.5217 0.5866
N ×4 at 0.1137 0.5946 0.5894
Volume 72.6 Å³ per formula unit, formation energy -2.57 eV per formula unit